## Crystal structures of CuC4N2O10 (calculated, from a machine-learned potential, ±7 meV/atom)

a) P1, 256.6 Å³ per formula unit, relative energy 67 meV/atom; a = 6.679 Å, b = 8.807 Å, c = 10.032 Å, α = 115.3 °, β = 94.4 °, γ = 101.8 °
   Cu: 2 O at 1.86–1.88 Å
   C: 2 O at 1.19–1.37 Å, 1 C at 1.53–1.55 Å
   N: 1 to 2 O at 1.19–1.40 Å, 0 to 1 N at 1.23 Å
   O: 0 to 1 C at 1.19–1.37 Å, 0 to 1 N at 1.19–1.40 Å, 0 to 1 O at 1.43 Å, 0 to 1 Cu at 1.86–1.88 Å
b) P-1, 245.9 Å³ per formula unit, relative energy 0 meV/atom; a = 7.486 Å, b = 7.730 Å, c = 9.490 Å, α = 76.7 °, β = 67.0 °, γ = 83.6 °
   Cu: 2 to 4 O at 1.82–1.95 Å
   C: 2 O at 1.16–1.32 Å, 0 to 1 C at 1.53 Å
   N: 0 to 2 O at 1.17–1.22 Å
   O: 0 to 1 C at 1.16–1.32 Å, 0 to 1 N at 1.17–1.22 Å, 0 to 1 Cu at 1.82–1.95 Å
c) P-1, 247.6 Å³ per formula unit, relative energy 0 meV/atom; a = 7.483 Å, b = 7.747 Å, c = 9.511 Å, α = 76.1 °, β = 67.8 °, γ = 83.3 °
   Cu: 2 to 4 O at 1.82–1.94 Å
   C: 2 O at 1.16–1.32 Å, 0 to 1 C at 1.53 Å
   N: 0 to 2 O at 1.17–1.22 Å
   O: 0 to 1 C at 1.16–1.32 Å, 0 to 1 N at 1.17–1.22 Å, 0 to 1 Cu at 1.82–1.94 Å


## Crystal structures of CuCO3 (±0.8 kcal/mol)

1) P-6, 56.8 Å³ per formula unit, relative energy 10.6 kcal/mol
   Cu: 5 O at 1.85–2.16 Å
   C: 3 O at 1.28 Å
   O: 1 C at 1.28 Å, 1 to 2 Cu at 1.85–2.16 Å

2) P1, 54.0 Å³ per formula unit, relative energy 6.3 kcal/mol
   Cu: 4 to 5 O at 1.87–2.40 Å
   C: 3 O at 1.25–1.33 Å
   O: 1 C at 1.25–1.33 Å, 1 to 2 Cu at 1.87–2.40 Å

3) P2_1/c, 50.2 Å³ per formula unit, relative energy 0.0 kcal/mol
   Cu: 5 O at 1.89–2.19 Å
   C: 3 O at 1.25–1.31 Å
   O: 1 C at 1.25–1.31 Å, 1 to 2 Cu at 1.89–2.19 Å

4) P2_1, 66.2 Å³ per formula unit, relative energy 10.4 kcal/mol
   Cu: 4 O at 1.95 Å
   C: 2 O at 1.16 Å
   O: 0 to 1 C at 1.16 Å, 0 to 4 Cu at 1.95 Å

5) P-1, 52.3 Å³ per formula unit, relative energy 2.9 kcal/mol
   Cu: 5 O at 1.89–2.30 Å
   C: 3 O at 1.26–1.30 Å
   O: 1 C at 1.26–1.30 Å, 1 to 2 Cu at 1.89–2.30 Å

6) Cm, 56.4 Å³ per formula unit, relative energy 6.2 kcal/mol
   Cu: 5 O at 1.95–2.21 Å
   C: 3 O at 1.22–1.32 Å
   O: 1 C at 1.22–1.32 Å, 1 to 2 Cu at 1.95–2.21 Å